Relaxed crystal structures (calculated, ±3 kJ/mol per atom)

### MnV2O10
Space group Cc (No. 9), 52 atoms in the conventional cell
Cell: a = 13.876 Å, b = 8.611 Å, c = 7.057 Å, β = 106.03 °
Mn ×4; neighbours 5 O at 2.03–2.47 Å
V ×4; neighbours 5 O at 1.65–1.98 Å
V ×4; neighbours 5 O at 1.65–1.97 Å
O ×4; neighbours 1 V at 1.65 Å, 1 Mn at 2.06 Å
O ×4; neighbours 1 O at 1.21 Å
O ×4; neighbours 1 V at 1.65 Å, 1 Mn at 2.04 Å
O ×4; neighbours 1 O at 1.21 Å
O ×4; neighbours 1 V at 1.66 Å, 1 Mn at 2.03 Å
O ×4; neighbours 3 V at 1.88–1.97 Å
O ×4; neighbours 1 O at 1.21 Å
O ×4; neighbours 1 O at 1.21 Å, 1 Mn at 2.47 Å
O ×4; neighbours 3 V at 1.89–1.98 Å
O ×4; neighbours 1 V at 1.67 Å, 1 Mn at 2.03 Å
Volume 202.6 Å³ per formula unit, formation energy -1965 kJ/mol

---

### YMnW2O8
Space group P1 (No. 1), 12 atoms in the conventional cell
Cell: a = 5.100 Å, b = 5.683 Å, c = 6.072 Å, α = 67.13 °, β = 66.35 °, γ = 87.75 °
Y ×1; neighbours 7 O at 2.22–2.54 Å
Mn ×1; neighbours 4 O at 2.04–2.19 Å
W ×1; neighbours 6 O at 1.77–2.15 Å
W ×1; neighbours 6 O at 1.75–2.21 Å
O ×1; neighbours 1 W at 1.77 Å, 1 Y at 2.33 Å
O ×1; neighbours 1 W at 1.91 Å, 1 Mn at 2.06 Å, 1 Y at 2.30 Å
O ×1; neighbours 2 W at 1.89–2.15 Å, 1 Mn at 2.11 Å
O ×1; neighbours 2 W at 1.93–2.09 Å, 1 Y at 2.22 Å
O ×1; neighbours 1 W at 1.75 Å, 1 Y at 2.27 Å
O ×1; neighbours 1 W at 1.84 Å, 1 Mn at 2.19 Å, 1 Y at 2.25 Å
O ×1; neighbours 2 W at 1.97–2.21 Å, 1 Mn at 2.04 Å, 1 Y at 2.54 Å
O ×1; neighbours 2 W at 2.04–2.06 Å, 1 Y at 2.26 Å
Volume 147.1 Å³ per formula unit, formation energy -2954 kJ/mol

---

### Zn2MnWO6
Space group R3 (No. 146), 30 atoms in the conventional cell
Cell: a = 5.223 Å, c = 13.951 Å
Mn ×3; neighbours 6 O at 2.08–2.27 Å
Zn ×3; neighbours 6 O at 2.06–2.17 Å
Zn ×3; neighbours 3 O at 1.92 Å
W ×3; neighbours 6 O at 1.84–2.03 Å
O ×9; neighbours 2 Zn at 1.92–2.17 Å, 1 W at 2.03 Å, 1 Mn at 2.08 Å
O ×9; neighbours 1 W at 1.84 Å, 1 Zn at 2.06 Å, 1 Mn at 2.27 Å
Volume 109.9 Å³ per formula unit, formation energy -1966 kJ/mol

---

### Zn2MnWO6
Space group P2_1/c (No. 14), 20 atoms in the conventional cell
Cell: a = 5.229 Å, b = 5.243 Å, c = 9.260 Å, β = 122.97 °
Mn ×2; neighbours 6 O at 2.07–2.24 Å
Zn ×4; neighbours 4 O at 1.98–2.04 Å
W ×2; neighbours 6 O at 1.89–1.98 Å
O ×4; neighbours 1 W at 1.89 Å, 1 Zn at 1.98 Å, 1 Mn at 2.24 Å
O ×4; neighbours 1 W at 1.90 Å, 1 Zn at 2.02 Å, 1 Mn at 2.07 Å
O ×4; neighbours 1 W at 1.98 Å, 2 Zn at 2.03 Å, 1 Mn at 2.23 Å
Volume 106.5 Å³ per formula unit, formation energy -1935 kJ/mol